Relaxed crystal structure (calculated, from a machine-learned potential, ±1.2 kcal/mol per atom)

### Ru2AlGa
Space group Fm-3m (No. 225), 16 atoms in the conventional cell
Cell: a = 5.976 Å
Al ×4 at 0.0000 0.5000 0.0000; neighbours 8 Ru at 2.59 Å, 6 Ga at 2.99 Å
Ga ×4 at 0.5000 0.0000 0.5000; neighbours 8 Ru at 2.59 Å, 6 Al at 2.99 Å
Ru ×8 at 0.7500 0.7500 0.2500; neighbours 4 Al at 2.59 Å, 4 Ga at 2.59 Å, 6 Ru at 2.99 Å
Volume 53.4 Å³ per formula unit, formation energy -45 kcal/mol
Same arrangement of atoms: MgTiNi2, YErRu2, MgLu2Os, Rh2ZnCd


Relaxed crystal structure (±3 kJ/mol per atom)

Cu13Y4Si2Sb2O28
Space group P-1 (No. 2), 49 atoms in the conventional cell
Cell: a = 5.210 Å, b = 8.480 Å, c = 13.632 Å, α = 88.28 °, β = 80.68 °, γ = 82.29 °
Y ×2; neighbours 6 O at 2.16–3.06 Å
Y ×2; neighbours 6 O at 2.13–2.98 Å
Cu ×2; neighbours 5 O at 1.88–2.24 Å
Cu ×2; neighbours 5 O at 1.88–2.16 Å
Cu ×2; neighbours 4 O at 1.87–2.07 Å
Cu ×2; neighbours 4 O at 1.84–2.19 Å
Cu ×2; neighbours 5 O at 1.87–2.20 Å
Cu ×1; neighbours 6 O at 1.97–2.43 Å
Cu ×2; neighbours 5 O at 1.96–2.33 Å
Si ×2; neighbours 4 O at 1.62–1.65 Å
Sb ×2; neighbours 6 O at 1.96–2.02 Å
O ×2; neighbours 3 Cu at 1.87–2.21 Å, 1 Y at 2.13 Å
O ×2; neighbours 1 Cu at 2.24 Å, 4 Y at 2.26–2.98 Å
O ×2; neighbours 1 Si at 1.62 Å, 2 Cu at 1.87 Å
O ×2; neighbours 1 Si at 1.65 Å, 3 Cu at 1.97–2.33 Å
O ×2; neighbours 1 Cu at 1.85 Å, 1 Sb at 2.00 Å, 1 Y at 2.16 Å
O ×2; neighbours 3 Cu at 1.98–2.18 Å, 1 Sb at 2.02 Å
O ×2; neighbours 1 Si at 1.64 Å, 3 Cu at 2.04–2.16 Å
O ×2; neighbours 3 Cu at 1.90–2.07 Å, 1 Y at 2.16 Å
O ×2; neighbours 1 Cu at 1.84 Å, 1 Sb at 2.00 Å, 1 Y at 2.18 Å
O ×2; neighbours 1 Sb at 1.96 Å, 3 Cu at 1.96–2.43 Å
O ×2; neighbours 1 Si at 1.64 Å, 3 Cu at 2.05–2.20 Å
O ×2; neighbours 2 Cu at 1.88–1.96 Å, 1 Sb at 1.96 Å
O ×2; neighbours 3 Cu at 1.89–2.19 Å, 1 Sb at 1.98 Å
O ×2; neighbours 4 Y at 2.19–3.06 Å
Volume 589.0 Å³ per formula unit, formation energy -8318 kJ/mol